## Relaxed crystal structures (computed, from a machine-learned potential, ±3 kJ/mol per atom)

Ag2S
Space group Pc (No. 7), 6 atoms in the conventional cell
Cell: a = 4.332 Å, b = 6.278 Å, c = 6.162 Å, β = 134.74 °
Ag ×2 at 0.6862 0.5736 0.4451; neighbours 3 S at 2.51–2.55 Å
Ag ×2 at 0.3929 0.0734 0.2923; neighbours 3 S at 2.51–2.55 Å
S ×2 at 0.0456 0.2511 0.4501; neighbours 6 Ag at 2.51–2.55 Å
Volume 59.5 Å³ per formula unit, formation energy -22 kJ/mol

AgSbS2
Space group R-3m (No. 166), 12 atoms in the conventional cell
Cell: a = 3.916 Å, c = 18.705 Å
Ag ×3 at 0.6667 0.3333 0.3333; neighbours 6 S at 2.75 Å
Sb ×3 at 0.3333 0.6667 0.1667; neighbours 6 S at 2.75 Å
S ×6 at 0.0000 0.0000 0.2501; neighbours 3 Ag at 2.75 Å, 3 Sb at 2.75 Å
Volume 82.8 Å³ per formula unit, formation energy -76 kJ/mol

AgSbS2
Space group C2/c (No. 15), 32 atoms in the conventional cell
Cell: a = 12.800 Å, b = 4.411 Å, c = 13.180 Å, β = 98.75 °
Ag ×4 at 0.0000 0.5213 0.2500; neighbours 4 S at 2.54–2.63 Å
Ag ×4 at 0.0000 0.0000 0.0000; neighbours 4 S at 2.39–3.03 Å
Sb ×8 at 0.7453 0.4635 0.8737; neighbours 3 S at 2.45–2.52 Å
S ×8 at 0.8566 0.8508 0.8012; neighbours 2 Sb at 2.51 Å, 2 Ag at 2.63–3.03 Å
S ×8 at 0.8879 0.6808 0.0829; neighbours 2 Ag at 2.39–2.54 Å, 1 Sb at 2.45 Å
Volume 91.9 Å³ per formula unit, formation energy -100 kJ/mol

AgSbS2
Space group P2_1/m (No. 11), 8 atoms in the conventional cell
Cell: a = 5.794 Å, b = 3.835 Å, c = 7.678 Å, β = 90.99 °
Ag ×2 at 0.2293 0.2500 0.6277; neighbours 6 S at 2.65–3.15 Å
Sb ×2 at 0.7548 0.7500 0.8704; neighbours 5 S at 2.44–2.91 Å
S ×2 at 0.3347 0.7500 0.8538; neighbours 3 Sb at 2.44–2.91 Å, 2 Ag at 2.65 Å
S ×2 at 0.7732 0.2500 0.6403; neighbours 2 Sb at 2.61 Å, 4 Ag at 2.65–3.15 Å
Volume 85.3 Å³ per formula unit, formation energy -88 kJ/mol

Ag3SbS3
Space group P2_1/c (No. 14), 28 atoms in the conventional cell
Cell: a = 6.789 Å, b = 15.822 Å, c = 6.199 Å, β = 116.51 °
Ag ×4 at 0.4390 0.1884 0.2186; neighbours 3 S at 2.46–2.60 Å
Ag ×4 at 0.0216 0.2587 0.8070; neighbours 2 S at 2.43 Å
Ag ×4 at 0.9095 0.0956 0.9614; neighbours 4 S at 2.50–2.80 Å
Sb ×4 at 0.3040 0.4499 0.1832; neighbours 3 S at 2.43–2.49 Å
S ×4 at 0.7169 0.9450 0.7237; neighbours 3 Ag at 2.46–2.80 Å, 1 Sb at 2.46 Å
S ×4 at 0.4462 0.8329 0.1253; neighbours 1 Sb at 2.43 Å, 3 Ag at 2.47–2.60 Å
S ×4 at 0.9614 0.3653 0.0552; neighbours 3 Ag at 2.43–2.76 Å, 1 Sb at 2.49 Å
Volume 149.0 Å³ per formula unit, formation energy -138 kJ/mol

AgSbS2
Space group P-1 (No. 2), 16 atoms in the conventional cell
Cell: a = 4.026 Å, b = 7.991 Å, c = 11.033 Å, α = 92.94 °, β = 98.26 °, γ = 95.86 °
Ag ×2 at 0.2179 0.6069 0.3973; neighbours 5 S at 2.64–2.83 Å
Ag ×2 at 0.3163 0.4121 0.0919; neighbours 5 S at 2.64–3.09 Å
Sb ×2 at 0.8293 0.8492 0.6268; neighbours 3 S at 2.48–2.61 Å
Sb ×2 at 0.6368 0.1364 0.8754; neighbours 3 S at 2.46–2.58 Å
S ×2 at 0.5267 0.8987 0.3490; neighbours 2 Sb at 2.46–2.61 Å, 1 Ag at 2.64 Å
S ×2 at 0.9153 0.6347 0.1519; neighbours 1 Sb at 2.50 Å, 4 Ag at 2.64–2.83 Å
S ×2 at 0.6343 0.3753 0.3599; neighbours 1 Sb at 2.48 Å, 4 Ag at 2.65–3.09 Å
S ×2 at 0.0280 0.1198 0.1461; neighbours 2 Sb at 2.48–2.58 Å, 1 Ag at 2.64 Å
Volume 87.2 Å³ per formula unit, formation energy -76 kJ/mol

AgScS2
Space group R3m (No. 160), 12 atoms in the conventional cell
Cell: a = 3.720 Å, c = 20.567 Å
Sc ×3 at 0.0000 0.0000 0.9998; neighbours 6 S at 2.53–2.62 Å
Ag ×3 at 0.0000 0.0000 0.8492; neighbours 4 S at 2.42–2.68 Å
S ×3 at 0.0000 0.0000 0.7317; neighbours 1 Ag at 2.42 Å, 3 Sc at 2.53 Å
S ×3 at 0.3333 0.6667 0.9269; neighbours 3 Sc at 2.62 Å, 3 Ag at 2.68 Å
Volume 82.2 Å³ per formula unit, formation energy -555 kJ/mol

Ag10Si3S11
Space group P-1 (No. 2), 48 atoms in the conventional cell
Cell: a = 6.378 Å, b = 12.284 Å, c = 13.484 Å, α = 68.57 °, β = 79.85 °, γ = 78.82 °
Si ×2 at 0.3062 0.8210 0.9357; neighbours 4 S at 2.13–2.14 Å
Si ×2 at 0.0133 0.7919 0.5384; neighbours 4 S at 2.08–2.18 Å
Si ×2 at 0.1999 0.4876 0.6975; neighbours 4 S at 2.11–2.15 Å
Ag ×2 at 0.5585 0.6877 0.4701; neighbours 4 S at 2.54–2.75 Å
Ag ×2 at 0.8073 0.0226 0.8966; neighbours 3 S at 2.40–3.11 Å
Ag ×2 at 0.4887 0.7324 0.6875; neighbours 4 S at 2.55–2.63 Å
Ag ×2 at 0.8359 0.7337 0.8096; neighbours 4 S at 2.49–2.73 Å
Ag ×2 at 0.2118 0.6410 0.3681; neighbours 4 S at 2.52–2.71 Å
Ag ×2 at 0.7810 0.8324 0.1212; neighbours 4 S at 2.53–2.77 Å
Ag ×2 at 0.6092 0.9672 0.6496; neighbours 4 S at 2.52–3.06 Å
Ag ×2 at 0.2599 0.5954 0.1681; neighbours 3 S at 2.49–2.68 Å
Ag ×2 at 0.8838 0.9664 0.2988; neighbours 4 S at 2.50–2.86 Å
Ag ×2 at 0.7073 0.5851 0.0337; neighbours 3 S at 2.39–3.19 Å
S ×2 at 0.5205 0.5262 0.6633; neighbours 1 Si at 2.12 Å, 4 Ag at 2.52–2.68 Å
S ×2 at 0.0325 0.5074 0.8418; neighbours 1 Si at 2.12 Å, 3 Ag at 2.39–2.73 Å
S ×2 at 0.6891 0.8646 0.5133; neighbours 1 Si at 2.12 Å, 5 Ag at 2.52–3.06 Å
S ×2 at 0.9695 0.8195 0.9432; neighbours 1 Si at 2.14 Å, 3 Ag at 2.40–2.71 Å
S ×2 at 0.3870 0.7934 0.0905; neighbours 1 Si at 2.13 Å, 4 Ag at 2.41–3.19 Å
S ×2 at 0.2136 0.8442 0.3887; neighbours 1 Si at 2.14 Å, 4 Ag at 2.55–2.72 Å
S ×2 at 0.1023 0.8318 0.6611; neighbours 1 Si at 2.08 Å, 3 Ag at 2.49–2.74 Å
S ×2 at 0.3997 0.9835 0.8239; neighbours 1 Si at 2.14 Å, 4 Ag at 2.50–3.11 Å
S ×2 at 0.1777 0.3204 0.6926; neighbours 1 Si at 2.11 Å, 3 Ag at 2.54–2.65 Å
S ×2 at 0.0161 0.6043 0.5704; neighbours 2 Si at 2.15–2.18 Å, 1 Ag at 2.71 Å
S ×2 at 0.4683 0.6711 0.8938; neighbours 1 Si at 2.14 Å, 3 Ag at 2.44–2.59 Å
Volume 479.2 Å³ per formula unit, formation energy -947 kJ/mol